Relaxed crystal structures (calculated, ±5 kJ/mol per atom)

### KNa2BN2
Space group I4/mmm (No. 139), 12 atoms in the conventional cell
Cell: a = 4.187 Å, c = 10.302 Å
K ×2 at 0.0000 0.0000 0.5000
Na ×4 at 0.5000 0.0000 0.2500
B ×2 at 0.0000 0.0000 0.0000
N ×4 at 0.5000 0.5000 0.3693
Volume 90.3 Å³ per formula unit, formation energy -349 kJ/mol

### K2NaB9O15
Space group P2_1/c (No. 14), 108 atoms in the conventional cell
Cell: a = 8.969 Å, b = 6.608 Å, c = 20.577 Å, β = 94.24 °
K ×4 at 0.5867 0.3219 0.6211
K ×4 at 0.2174 0.8068 0.0307
Na ×4 at 0.9380 0.9780 0.7437
B ×4 at 0.7551 0.7547 0.4221
B ×4 at 0.1936 0.4301 0.1757
B ×4 at 0.6722 0.7494 0.5330
B ×4 at 0.4963 0.2163 0.3775
B ×4 at 0.8407 0.5010 0.0892
B ×4 at 0.1153 0.1471 0.8880
B ×4 at 0.3454 0.7254 0.2157
B ×4 at 0.4137 0.4614 0.7792
B ×4 at 0.9974 0.8037 0.8742
O ×4 at 0.0331 0.4925 0.3527
O ×4 at 0.7736 0.5981 0.5668
O ×4 at 0.3487 0.2971 0.5359
O ×4 at 0.4736 0.2688 0.4396
O ×4 at 0.6093 0.5989 0.1577
O ×4 at 0.3817 0.7132 0.6504
O ×4 at 0.7367 0.9527 0.5403
O ×4 at 0.7091 0.6146 0.8717
O ×4 at 0.2127 0.5941 0.2141
O ×4 at 0.3107 0.9027 0.2542
O ×4 at 0.0748 0.1971 0.6831
O ×4 at 0.1316 0.8022 0.3995
O ×4 at 0.9202 0.6503 0.1247
O ×4 at 0.4700 0.8874 0.7512
O ×4 at 0.8955 0.8212 0.9270
Volume 304.1 Å³ per formula unit, formation energy -7052 kJ/mol

### K3NaB12O20
Space group P1 (No. 1), 108 atoms in the conventional cell
Cell: a = 6.614 Å, b = 9.051 Å, c = 20.663 Å, α = 94.12 °, β = 90.32 °, γ = 90.13 °
K: neighbours 8 to 11 O at 2.54–3.54 Å
Na: neighbours 6 O at 2.33–2.81 Å
B: neighbours 3 to 4 O at 1.34–1.49 Å
O: neighbours 2 B at 1.34–1.49 Å, 0 to 3 K at 2.54–3.54 Å, 0 to 2 Na at 2.33–2.81 Å
Volume 411.2 Å³ per formula unit, formation energy -9400 kJ/mol

### KNa2B3Si12O30
Space group P6/mcc (No. 192), 96 atoms in the conventional cell
Cell: a = 10.237 Å, c = 13.475 Å
K ×2 at 0.0000 0.0000 0.7500
Na ×4 at 0.3333 0.6667 0.2500
Si ×24 at 0.3379 0.0697 0.3864
B ×6 at 0.5000 0.5000 0.2500
O ×24 at 0.2819 0.0922 0.1335
O ×24 at 0.6291 0.5285 0.6878
O ×12 at 0.3924 0.3096 0.0000
Volume 611.4 Å³ per formula unit, formation energy -14145 kJ/mol

### K3Na9Sr4B20O40
Space group P1 (No. 1), 76 atoms in the conventional cell
Cell: a = 7.355 Å, b = 9.717 Å, c = 13.446 Å, α = 91.58 °, β = 91.16 °, γ = 109.28 °
K: neighbours 9 O at 2.52–3.22 Å
Na: neighbours 5 to 6 O at 2.24–2.78 Å
Sr: neighbours 8 O at 2.45–2.75 Å
B: neighbours 3 to 4 O at 1.31–1.49 Å
O: neighbours 1 to 2 B at 1.31–1.49 Å, 0 to 3 Na at 2.24–2.78 Å, 0 to 2 Sr at 2.45–2.75 Å, 0 to 2 K at 2.52–3.22 Å
Volume 906.3 Å³ per formula unit, formation energy -20091 kJ/mol

### K2NaZnB5O10
Space group C2/c (No. 15), 152 atoms in the conventional cell
Cell: a = 7.927 Å, b = 12.866 Å, c = 19.280 Å, β = 99.74 °
K ×8 at 0.9046 0.9091 0.0623
K ×8 at 0.4554 0.9185 0.0774
Na ×4 at 0.5000 0.6491 0.2500
Na ×4 at 0.5000 0.1478 0.2500
Zn ×8 at 0.1992 0.1581 0.1097
B ×8 at 0.8398 0.1588 0.0835
B ×8 at 0.5298 0.1595 0.0812
B ×8 at 0.7160 0.2749 0.1682
B ×8 at 0.2359 0.9631 0.2050
B ×8 at 0.2659 0.8292 0.2960
O ×8 at 0.4729 0.6218 0.0570
O ×8 at 0.3577 0.7280 0.1386
O ×8 at 0.6745 0.1236 0.0552
O ×8 at 0.5532 0.2264 0.1374
O ×8 at 0.3752 0.1247 0.0515
O ×8 at 0.2084 0.8871 0.1537
O ×8 at 0.2459 0.7554 0.2435
O ×8 at 0.2627 0.9339 0.2763
O ×8 at 0.2399 0.0641 0.1904
O ×8 at 0.2904 0.8039 0.3638
Volume 242.3 Å³ per formula unit, formation energy -4708 kJ/mol


K2NaBP2
Space group C2/m (No. 12), 24 atoms in the conventional cell
Cell: a = 12.485 Å, b = 4.944 Å, c = 11.974 Å, β = 120.77 °
K ×4 at 0.9824 0.0000 0.8214; neighbours 2 B at 3.20 Å, 6 P at 3.33–3.76 Å, 4 Na at 3.52–3.81 Å, 7 K at 4.07–4.94 Å
K ×4 at 0.1772 0.0000 0.5908; neighbours 2 B at 3.12 Å, 6 P at 3.29–3.80 Å, 9 K at 3.80–4.94 Å, 2 Na at 4.01 Å
Na ×4 at 0.7981 0.5000 0.1336; neighbours 4 P at 2.87–2.93 Å, 6 K at 3.52–4.01 Å, 2 Na at 3.72 Å
B ×2 at 0.0000 0.5000 0.5000; neighbours 2 P at 1.78 Å, 4 K at 3.12 Å
B ×2 at 0.0000 0.5000 0.0000; neighbours 2 P at 1.77 Å, 4 K at 3.20 Å
P ×4 at 0.3348 0.0000 0.9104; neighbours 1 B at 1.77 Å, 3 Na at 2.87–2.93 Å, 5 K at 3.29–3.76 Å
P ×4 at 0.9660 0.5000 0.6271; neighbours 1 B at 1.78 Å, 1 Na at 2.87 Å, 7 K at 3.33–3.80 Å
Volume 158.8 Å³ per formula unit, formation energy -284 kJ/mol

KNbB2O6
Space group Pna2_1 (No. 33), 160 atoms in the conventional cell
Cell: a = 31.141 Å, b = 7.289 Å, c = 9.111 Å
K ×4 at 0.0631 0.2514 0.7502; neighbours 9 O at 2.82–3.29 Å
K ×4 at 0.0601 0.7357 0.2664; neighbours 9 O at 2.79–3.36 Å
K ×4 at 0.1886 0.2364 0.7556; neighbours 10 O at 2.74–3.39 Å
K ×4 at 0.1860 0.7454 0.2636; neighbours 10 O at 2.73–3.48 Å
Nb ×4 at 0.0991 0.2342 0.3630; neighbours 6 O at 1.77–2.22 Å
Nb ×4 at 0.3475 0.2078 0.3590; neighbours 6 O at 1.78–2.21 Å
Nb ×4 at 0.4743 0.2711 0.3596; neighbours 6 O at 1.77–2.21 Å
Nb ×4 at 0.2228 0.2616 0.3609; neighbours 6 O at 1.78–2.21 Å
B ×4 at 0.2596 0.4232 0.0731; neighbours 3 O at 1.35–1.40 Å
B ×4 at 0.0047 0.1136 0.0573; neighbours 3 O at 1.35–1.40 Å
B ×4 at 0.2446 0.0919 0.0701; neighbours 3 O at 1.35–1.40 Å
B ×4 at 0.3827 0.0782 0.0628; neighbours 3 O at 1.35–1.40 Å
B ×4 at 0.1314 0.0374 0.0817; neighbours 3 O at 1.36–1.39 Å
B ×4 at 0.0023 0.4463 0.0844; neighbours 3 O at 1.35–1.39 Å
B ×4 at 0.3707 0.4123 0.0792; neighbours 3 O at 1.35–1.40 Å
B ×4 at 0.1216 0.3667 0.0612; neighbours 3 O at 1.34–1.39 Å
O ×4 at 0.2419 0.4316 0.5126; neighbours 1 B at 1.35 Å, 1 Nb at 1.95 Å, 2 K at 3.11–3.48 Å
O ×4 at 0.4710 0.4885 0.4848; neighbours 1 B at 1.36 Å, 1 Nb at 1.96 Å, 2 K at 3.06–3.30 Å
O ×4 at 0.0929 0.4525 0.4889; neighbours 1 B at 1.37 Å, 1 Nb at 1.97 Å, 2 K at 2.95–3.07 Å
O ×4 at 0.3596 0.0098 0.4938; neighbours 1 B at 1.34 Å, 1 Nb at 1.93 Å, 2 K at 3.31 Å
O ×4 at 0.3498 0.4030 0.2088; neighbours 1 B at 1.35 Å, 1 Nb at 1.98 Å, 1 K at 2.74 Å
O ×4 at 0.2572 0.2540 0.0006; neighbours 2 B at 1.40 Å, 2 K at 2.79–3.09 Å
O ×4 at 0.1186 0.0326 0.2238; neighbours 1 B at 1.36 Å, 1 Nb at 2.03 Å, 2 K at 2.85–2.99 Å
O ×4 at 0.2432 0.4499 0.2090; neighbours 1 B at 1.35 Å, 1 Nb at 2.05 Å, 2 K at 2.84–3.01 Å
O ×4 at 0.4179 0.2405 0.3524; neighbours 2 Nb at 1.77–2.21 Å
O ×4 at 0.4902 0.0622 0.2268; neighbours 1 B at 1.35 Å, 1 Nb at 2.01 Å, 2 K at 2.82–3.10 Å
O ×4 at 0.4814 0.4262 0.1786; neighbours 1 B at 1.35 Å, 1 Nb at 2.01 Å, 1 K at 2.82 Å
O ×4 at 0.1291 0.1961 0.9972; neighbours 2 B at 1.39 Å, 2 K at 2.89–3.08 Å
O ×4 at 0.0440 0.1734 0.3696; neighbours 2 Nb at 1.77–2.21 Å, 1 K at 3.36 Å
O ×4 at 0.3510 0.3876 0.5163; neighbours 1 B at 1.36 Å, 1 Nb at 1.94 Å, 1 K at 2.73 Å
O ×4 at 0.2908 0.1760 0.3545; neighbours 2 Nb at 1.78–2.21 Å, 1 K at 3.39 Å
O ×4 at 0.3626 0.0368 0.1899; neighbours 1 B at 1.35 Å, 1 Nb at 2.04 Å, 2 K at 2.77–3.16 Å
O ×4 at 0.2188 0.0583 0.4997; neighbours 1 B at 1.37 Å, 1 Nb at 1.95 Å, 2 K at 2.83–3.30 Å
O ×4 at 0.3814 0.2542 0.0004; neighbours 2 B at 1.40 Å, 2 K at 2.81–3.01 Å
O ×4 at 0.2193 0.0948 0.1905; neighbours 1 B at 1.35 Å, 1 Nb at 1.98 Å, 1 K at 2.83 Å
O ×4 at 0.1674 0.3234 0.3616; neighbours 2 Nb at 1.78–2.22 Å, 1 K at 3.25 Å
O ×4 at 0.0969 0.3871 0.1823; neighbours 1 B at 1.35 Å, 1 Nb at 1.99 Å, 1 K at 2.89 Å
O ×4 at 0.1178 0.0778 0.5248; neighbours 1 B at 1.35 Å, 1 Nb at 1.95 Å, 2 K at 2.95–3.26 Å
O ×4 at 0.0055 0.2903 0.9970; neighbours 2 B at 1.39 Å, 2 K at 2.89–2.94 Å
O ×4 at 0.0131 0.6108 0.0259; neighbours 1 B at 1.35 Å, 1 Nb at 1.95 Å, 2 K at 2.79–3.29 Å
Volume 129.3 Å³ per formula unit, formation energy -2646 kJ/mol